Crystal structures (calculated, ±0.05 eV/atom)

NaAl3H4P2O12
Space group P2_1 (No. 4), 88 atoms in the conventional cell
Cell: a = 7.070 Å, b = 10.091 Å, c = 11.170 Å, β = 97.40 °
Na ×2 at 0.2880 0.5739 0.0619; neighbours 8 O at 2.39–2.96 Å
Na ×2 at 0.7914 0.9237 0.5558; neighbours 8 O at 2.40–2.92 Å
Al ×2 at 0.7585 0.5677 0.0139; neighbours 6 O at 1.79–2.09 Å
Al ×2 at 0.2576 0.9314 0.5135; neighbours 6 O at 1.79–2.08 Å
Al ×2 at 0.8121 0.7190 0.7941; neighbours 6 O at 1.80–2.08 Å
Al ×2 at 0.3122 0.7803 0.2926; neighbours 6 O at 1.80–2.12 Å
Al ×2 at 0.6851 0.7543 0.2103; neighbours 6 O at 1.85–2.02 Å
Al ×2 at 0.1810 0.7445 0.7095; neighbours 6 O at 1.84–1.99 Å
P ×2 at 0.4853 0.8113 0.9307; neighbours 4 O at 1.52–1.55 Å
P ×2 at 0.9903 0.6876 0.4302; neighbours 4 O at 1.52–1.57 Å
P ×2 at 0.0043 0.8278 0.0619; neighbours 4 O at 1.52–1.56 Å
P ×2 at 0.5043 0.6716 0.5615; neighbours 4 O at 1.52–1.55 Å
H ×2 at 0.0804 0.5440 0.7998; neighbours 1 O at 0.97 Å
H ×2 at 0.5813 0.9558 0.2991; neighbours 1 O at 0.97 Å
H ×2 at 0.0015 0.9125 0.8162; neighbours 1 O at 0.97 Å
H ×2 at 0.5115 0.5982 0.3260; neighbours 1 O at 0.97 Å
H ×2 at 0.6109 0.5113 0.8167; neighbours 1 O at 0.97 Å
H ×2 at 0.1127 0.9885 0.3162; neighbours 1 O at 0.97 Å
H ×2 at 0.7841 0.5298 0.2276; neighbours 1 O at 0.97 Å
H ×2 at 0.4448 0.8979 0.7146; neighbours 1 O at 0.97 Å
O ×2 at 0.5686 0.7217 0.0376; neighbours 1 P at 1.55 Å, 2 Al at 2.02–2.09 Å, 1 Na at 2.52 Å
O ×2 at 0.0702 0.7787 0.5392; neighbours 1 P at 1.57 Å, 2 Al at 1.99–2.08 Å, 1 Na at 2.48 Å
O ×2 at 0.4327 0.9466 0.9759; neighbours 1 P at 1.52 Å, 1 Al at 1.84 Å, 1 Na at 2.44 Å
O ×2 at 0.9335 0.5525 0.4753; neighbours 1 P at 1.52 Å, 1 Al at 1.84 Å, 1 Na at 2.40 Å
O ×2 at 0.9284 0.7136 0.9752; neighbours 1 P at 1.56 Å, 2 Al at 1.98–2.08 Å, 1 Na at 2.96 Å
O ×2 at 0.4331 0.7877 0.4763; neighbours 1 P at 1.55 Å, 2 Al at 1.99–2.12 Å, 1 Na at 2.92 Å
O ×2 at 0.3142 0.7380 0.8651; neighbours 1 P at 1.52 Å, 1 Al at 1.87 Å, 1 Na at 2.78 Å
O ×2 at 0.8192 0.7618 0.3657; neighbours 1 P at 1.52 Å, 1 Al at 1.87 Å, 1 Na at 2.71 Å
O ×2 at 0.1869 0.7804 0.1363; neighbours 1 P at 1.52 Å, 1 Al at 1.85 Å, 1 Na at 2.39 Å
O ×2 at 0.6860 0.7185 0.6374; neighbours 1 P at 1.52 Å, 1 Al at 1.86 Å, 1 Na at 2.42 Å
O ×2 at 0.8128 0.6009 0.1743; neighbours 1 H at 0.97 Å, 2 Al at 1.81–1.86 Å
O ×2 at 0.3135 0.9000 0.6768; neighbours 1 H at 0.97 Å, 2 Al at 1.84–1.89 Å
O ×2 at 0.9727 0.8495 0.7514; neighbours 1 H at 0.97 Å, 2 Al at 1.84–1.92 Å, 1 Na at 2.50 Å
O ×2 at 0.4761 0.6499 0.2536; neighbours 1 H at 0.97 Å, 2 Al at 1.84–1.93 Å, 1 Na at 2.49 Å
O ×2 at 0.6374 0.8398 0.8466; neighbours 1 P at 1.54 Å, 1 Al at 1.88 Å, 1 Na at 2.60 Å
O ×2 at 0.1488 0.6601 0.3529; neighbours 1 P at 1.53 Å, 1 Al at 1.86 Å, 1 Na at 2.61 Å
O ×2 at 0.5208 0.8866 0.2475; neighbours 1 H at 0.97 Å, 2 Al at 1.85–1.94 Å
O ×2 at 0.0188 0.6125 0.7477; neighbours 1 H at 0.97 Å, 2 Al at 1.84–1.94 Å
O ×2 at 0.8532 0.8668 0.1422; neighbours 1 P at 1.53 Å, 1 Al at 1.87 Å
O ×2 at 0.3526 0.6319 0.6413; neighbours 1 P at 1.53 Å, 1 Al at 1.89 Å
O ×2 at 0.6980 0.5787 0.8537; neighbours 1 H at 0.97 Å, 2 Al at 1.79 Å
O ×2 at 0.1997 0.9210 0.3534; neighbours 1 H at 0.97 Å, 2 Al at 1.79–1.80 Å
O ×2 at 0.0393 0.9486 0.9846; neighbours 1 P at 1.53 Å, 1 Al at 1.87 Å, 1 Na at 2.63 Å
O ×2 at 0.5406 0.5515 0.4832; neighbours 1 P at 1.54 Å, 1 Al at 1.87 Å, 1 Na at 2.66 Å
Volume 197.6 Å³ per formula unit, formation energy -2.554 eV/atom

Na3AlH2P2O9
Space group C2/m (No. 12), 68 atoms in the conventional cell
Cell: a = 15.195 Å, b = 7.018 Å, c = 6.994 Å, β = 96.52 °
Na ×4 at 0.5000 0.2656 0.0000; neighbours 6 O at 2.39–2.42 Å
Na ×4 at 0.8876 0.5000 0.2871; neighbours 5 O at 2.16–2.44 Å
Na ×4 at 0.7500 0.7500 0.5000; neighbours 8 O at 2.19–2.97 Å
Al ×4 at 0.7500 0.7500 0.0000; neighbours 6 O at 1.86–1.93 Å
P ×4 at 0.6217 0.0000 0.2248; neighbours 4 O at 1.51–1.56 Å
P ×4 at 0.8794 0.0000 0.2923; neighbours 4 O at 1.51–1.59 Å
H ×4 at 0.9377 0.0000 0.6010; neighbours 1 O at 0.99 Å
H ×4 at 0.8082 0.0000 0.8202; neighbours 1 O at 0.96 Å
O ×4 at 0.5220 0.0000 0.2130; neighbours 1 P at 1.51 Å, 3 Na at 2.16–2.39 Å
O ×4 at 0.6662 0.0000 0.4299; neighbours 1 P at 1.52 Å, 3 Na at 2.19–2.23 Å
O ×8 at 0.6508 0.8209 0.1162; neighbours 1 P at 1.56 Å, 1 Al at 1.86 Å, 2 Na at 2.42–2.97 Å
O ×8 at 0.8280 0.8201 0.2266; neighbours 1 P at 1.53 Å, 1 Al at 1.93 Å, 2 Na at 2.41–2.44 Å
O ×4 at 0.9729 0.0000 0.2389; neighbours 1 P at 1.51 Å, 2 Na at 2.41 Å
O ×4 at 0.8794 0.0000 0.5203; neighbours 1 H at 0.99 Å, 1 P at 1.59 Å, 2 Na at 2.63 Å
O ×4 at 0.7586 0.0000 0.8943; neighbours 1 H at 0.96 Å, 2 Al at 1.91 Å, 1 Na at 2.43 Å
Volume 185.3 Å³ per formula unit, formation energy -2.483 eV/atom

Na4AlHP2O9
Space group Pbcm (No. 57), 136 atoms in the conventional cell
Cell: a = 15.170 Å, b = 14.603 Å, c = 6.905 Å
Na ×4 at 0.8692 0.1088 0.2500; neighbours 7 O at 2.24–2.83 Å
Na ×8 at 0.7446 0.5183 0.0206; neighbours 7 O at 2.27–2.99 Å
Na ×4 at 0.4687 0.7500 0.0000; neighbours 6 O at 2.33–2.50 Å
Na ×4 at 0.7786 0.7500 0.0000; neighbours 6 O at 2.42–2.70 Å
Na ×4 at 0.0088 0.7500 0.0000; neighbours 6 O at 2.33–2.57 Å
Na ×4 at 0.7462 0.2500 0.0000; neighbours 6 O at 2.37–3.03 Å
Na ×4 at 0.3763 0.3659 0.2500; neighbours 5 O at 2.20–2.36 Å
Al ×4 at 0.5000 0.5000 0.0000; neighbours 6 O at 1.87–1.93 Å
Al ×4 at 0.0000 0.0000 0.0000; neighbours 6 O at 1.88–1.91 Å
P ×4 at 0.6197 0.6363 0.2500; neighbours 4 O at 1.52–1.55 Å
P ×4 at 0.8704 0.8803 0.2500; neighbours 4 O at 1.52–1.55 Å
P ×4 at 0.3662 0.8804 0.7500; neighbours 4 O at 1.53 Å
P ×4 at 0.1242 0.6301 0.7500; neighbours 4 O at 1.51–1.55 Å
H ×4 at 0.0634 0.0884 0.2500; neighbours 1 O at 0.96 Å
H ×4 at 0.5554 0.4118 0.2500; neighbours 1 O at 0.96 Å
O ×4 at 0.5693 0.7262 0.2500; neighbours 1 P at 1.52 Å, 3 Na at 2.20–2.33 Å
O ×4 at 0.7199 0.6506 0.2500; neighbours 1 P at 1.53 Å, 4 Na at 2.42–2.53 Å
O ×8 at 0.5970 0.5797 0.0660; neighbours 1 P at 1.55 Å, 1 Al at 1.93 Å, 2 Na at 2.36–2.43 Å
O ×4 at 0.9113 0.7852 0.2500; neighbours 1 P at 1.52 Å, 4 Na at 2.33–2.70 Å
O ×8 at 0.8961 0.9371 0.0696; neighbours 1 P at 1.55 Å, 1 Al at 1.89 Å, 2 Na at 2.47–2.83 Å
O ×4 at 0.7700 0.8698 0.2500; neighbours 1 P at 1.53 Å, 5 Na at 2.22–2.51 Å
O ×4 at 0.3577 0.7761 0.7500; neighbours 1 P at 1.53 Å, 4 Na at 2.37–2.44 Å
O ×4 at 0.2748 0.9243 0.7500; neighbours 1 P at 1.53 Å, 3 Na at 2.24–2.34 Å
O ×8 at 0.4179 0.9099 0.9318; neighbours 1 P at 1.54 Å, 1 Al at 1.87 Å, 2 Na at 2.50–2.99 Å
O ×4 at 0.1338 0.7348 0.7500; neighbours 1 P at 1.54 Å, 5 Na at 2.28–2.57 Å
O ×8 at 0.0708 0.6035 0.9334; neighbours 1 P at 1.55 Å, 1 Al at 1.91 Å, 2 Na at 2.37 Å
O ×4 at 0.2138 0.5845 0.7500; neighbours 1 P at 1.51 Å, 4 Na at 2.27–3.03 Å
O ×4 at 0.0116 0.0504 0.2500; neighbours 1 H at 0.96 Å, 2 Al at 1.88 Å, 1 Na at 2.32 Å
O ×4 at 0.5028 0.4487 0.2500; neighbours 1 H at 0.96 Å, 2 Al at 1.88 Å, 1 Na at 2.27 Å
Volume 191.2 Å³ per formula unit, formation energy -2.589 eV/atom

NaAlH24S2O20
Space group Pa-3 (No. 205), 192 atoms in the conventional cell
Cell: a = 12.129 Å
Na ×4 at 0.5000 0.5000 0.5000; neighbours 6 O at 2.43 Å
Al ×4 at 0.0000 0.0000 0.0000; neighbours 6 O at 1.88 Å
H ×24 at 0.0938 0.3474 0.3843; neighbours 1 O at 0.99 Å
H ×24 at 0.0548 0.2041 0.0007; neighbours 1 O at 0.99 Å
H ×24 at 0.5881 0.3161 0.3655; neighbours 1 O at 0.98 Å
H ×24 at 0.9655 0.3071 0.1072; neighbours 1 O at 0.98 Å
S ×8 at 0.2644 0.2644 0.2644; neighbours 4 O at 1.47 Å
O ×24 at 0.6349 0.9576 0.4366; neighbours 2 H at 0.99 Å, 1 Al at 1.88 Å
O ×24 at 0.5719 0.0372 0.1833; neighbours 2 H at 0.98 Å, 1 Na at 2.43 Å
O ×24 at 0.8078 0.2654 0.3490; neighbours 1 S at 1.47 Å
O ×8 at 0.3349 0.3349 0.3349; neighbours 1 S at 1.48 Å
Volume 446.1 Å³ per formula unit, formation energy -1.389 eV/atom

Na4Al3H8Si7O24
Space group P1 (No. 1), 46 atoms in the conventional cell
Cell: a = 6.555 Å, b = 9.736 Å, c = 9.858 Å, α = 83.13 °, β = 70.59 °, γ = 70.44 °
Na ×1 at 0.8853 0.9351 0.5566; neighbours 6 O at 2.32–2.68 Å
Na ×1 at 0.3714 0.0552 0.4368; neighbours 6 O at 2.34–2.79 Å
Na ×1 at 0.5632 0.5610 0.0624; neighbours 6 O at 2.35–2.65 Å
Na ×1 at 0.1809 0.4485 0.9423; neighbours 6 O at 2.32–2.60 Å
Al ×1 at 0.9941 0.5743 0.6872; neighbours 4 O at 1.73–1.75 Å
Al ×1 at 0.2608 0.4193 0.3141; neighbours 4 O at 1.74–1.77 Å
Al ×1 at 0.3222 0.9228 0.1878; neighbours 4 O at 1.74 Å
Si ×1 at 0.7556 0.8114 0.9220; neighbours 4 O at 1.60–1.66 Å
Si ×1 at 0.4909 0.1911 0.0776; neighbours 4 O at 1.60–1.66 Å
Si ×1 at 0.3153 0.6884 0.4210; neighbours 4 O at 1.61–1.64 Å
Si ×1 at 0.4206 0.3089 0.5842; neighbours 4 O at 1.60–1.66 Å
Si ×1 at 0.7444 0.4956 0.5006; neighbours 4 O at 1.60–1.64 Å
Si ×1 at 0.9969 0.0016 0.9994; neighbours 4 O at 1.59–1.64 Å
Si ×1 at 0.4340 0.0780 0.8182; neighbours 4 O at 1.62 Å
H ×1 at 0.5162 0.5946 0.7876; neighbours 1 O at 0.98 Å
H ×1 at 0.8994 0.4040 0.2116; neighbours 1 O at 0.98 Å
H ×1 at 0.8507 0.8957 0.2946; neighbours 1 O at 0.97 Å
H ×1 at 0.0310 0.1153 0.7052; neighbours 1 O at 0.97 Å
H ×1 at 0.2833 0.7047 0.8700; neighbours 1 O at 0.97 Å
H ×1 at 0.8594 0.2997 0.1219; neighbours 1 O at 0.97 Å
H ×1 at 0.7165 0.7946 0.3896; neighbours 1 O at 0.97 Å
H ×1 at 0.8961 0.2062 0.6043; neighbours 1 O at 0.97 Å
O ×1 at 0.8751 0.6499 0.8586; neighbours 1 Si at 1.60 Å, 1 Al at 1.74 Å, 2 Na at 2.57–2.65 Å
O ×1 at 0.3868 0.3553 0.1357; neighbours 1 Si at 1.61 Å, 1 Al at 1.77 Å, 2 Na at 2.55–2.60 Å
O ×1 at 0.2748 0.8549 0.3626; neighbours 1 Si at 1.62 Å, 1 Al at 1.74 Å, 2 Na at 2.49–2.56 Å
O ×1 at 0.4827 0.1430 0.6550; neighbours 2 Si at 1.63–1.66 Å, 2 Na at 2.68–2.79 Å
O ×1 at 0.7844 0.5402 0.6390; neighbours 1 Si at 1.60 Å, 1 Al at 1.73 Å
O ×1 at 0.9690 0.4482 0.3636; neighbours 1 Si at 1.61 Å, 1 Al at 1.74 Å
O ×1 at 0.0789 0.9531 0.1378; neighbours 1 Si at 1.59 Å, 1 Al at 1.74 Å
O ×1 at 0.1901 0.0488 0.8655; neighbours 2 Si at 1.62–1.64 Å
O ×1 at 0.6437 0.9270 0.8085; neighbours 2 Si at 1.63–1.66 Å, 1 Na at 2.47 Å
O ×1 at 0.3855 0.0826 0.1926; neighbours 1 Si at 1.60 Å, 1 Al at 1.75 Å, 1 Na at 2.36 Å
O ×1 at 0.3263 0.5806 0.3048; neighbours 1 Si at 1.61 Å, 1 Al at 1.75 Å, 1 Na at 2.37 Å
O ×1 at 0.2101 0.4141 0.7018; neighbours 1 Si at 1.60 Å, 1 Al at 1.75 Å, 1 Na at 2.37 Å
O ×1 at 0.9515 0.8686 0.9416; neighbours 2 Si at 1.62 Å
O ×1 at 0.7683 0.1424 0.0347; neighbours 2 Si at 1.62 Å
O ×1 at 0.5585 0.6348 0.4545; neighbours 2 Si at 1.63 Å
O ×1 at 0.6493 0.3556 0.5488; neighbours 2 Si at 1.63 Å
O ×1 at 0.3907 0.6101 0.8782; neighbours 2 H at 0.97 Å, 2 Na at 2.32–2.37 Å
O ×1 at 0.8781 0.3945 0.1199; neighbours 2 H at 0.97 Å, 2 Na at 2.33–2.35 Å
O ×1 at 0.7390 0.8885 0.3872; neighbours 2 H at 0.97 Å, 2 Na at 2.34 Å
O ×1 at 0.0090 0.1135 0.6130; neighbours 2 H at 0.97 Å, 2 Na at 2.34–2.36 Å
O ×1 at 0.1085 0.6945 0.5674; neighbours 1 Si at 1.61 Å, 1 Al at 1.73 Å, 1 Na at 2.32 Å
O ×1 at 0.3705 0.2967 0.4381; neighbours 1 Si at 1.61 Å, 1 Al at 1.76 Å, 1 Na at 2.35 Å
O ×1 at 0.5591 0.8048 0.0687; neighbours 1 Si at 1.60 Å, 1 Al at 1.74 Å, 1 Na at 2.37 Å
O ×1 at 0.4296 0.1924 0.9275; neighbours 2 Si at 1.63–1.66 Å, 1 Na at 2.47 Å
Volume 559.1 Å³ per formula unit, formation energy -2.545 eV/atom

NaAl3H2Si3O12
Space group P2/c (No. 13), 84 atoms in the conventional cell
Cell: a = 5.105 Å, b = 8.856 Å, c = 19.144 Å, β = 93.11 °
Na ×2 at 0.5000 0.5732 0.7500; neighbours 6 O at 2.40–2.92 Å
Na ×2 at 0.0000 0.1258 0.7500; neighbours 6 O at 2.40–2.98 Å
Al ×4 at 0.2497 0.0857 0.5010; neighbours 6 O at 1.86–1.95 Å
Al ×4 at 0.4446 0.2609 0.6417; neighbours 4 O at 1.73–1.75 Å
Al ×4 at 0.7471 0.5845 0.4994; neighbours 6 O at 1.85–1.95 Å
Si ×4 at 0.4350 0.9303 0.6416; neighbours 4 O at 1.59–1.64 Å
Si ×4 at 0.9615 0.4312 0.6421; neighbours 4 O at 1.61–1.64 Å
Si ×4 at 0.9253 0.7575 0.6404; neighbours 4 O at 1.61–1.63 Å
H ×4 at 0.3522 0.6592 0.5569; neighbours 1 O at 0.96 Å
H ×4 at 0.8660 0.1464 0.5711; neighbours 1 O at 0.96 Å
O ×4 at 0.4520 0.9429 0.5571; neighbours 1 Si at 1.63 Å, 2 Al at 1.92–1.95 Å
O ×4 at 0.3746 0.2509 0.5523; neighbours 3 Al at 1.73–1.86 Å
O ×4 at 0.4456 0.5661 0.5514; neighbours 1 H at 0.96 Å, 2 Al at 1.88 Å
O ×4 at 0.3609 0.0864 0.6768; neighbours 1 Si at 1.59 Å, 1 Al at 1.75 Å, 1 Na at 2.40 Å
O ×4 at 0.2267 0.8003 0.6632; neighbours 2 Si at 1.62 Å, 1 Na at 2.92 Å
O ×4 at 0.7228 0.8746 0.6739; neighbours 2 Si at 1.62–1.64 Å, 1 Na at 2.98 Å
O ×4 at 0.9566 0.4481 0.5571; neighbours 1 Si at 1.63 Å, 2 Al at 1.92 Å
O ×4 at 0.8841 0.7514 0.5567; neighbours 1 Si at 1.61 Å, 2 Al at 1.92–1.95 Å
O ×4 at 0.9467 0.0591 0.5519; neighbours 1 H at 0.96 Å, 2 Al at 1.89 Å
O ×4 at 0.8628 0.5931 0.6735; neighbours 2 Si at 1.63–1.64 Å, 1 Na at 2.43 Å
O ×4 at 0.7727 0.2962 0.6640; neighbours 1 Si at 1.61 Å, 1 Al at 1.73 Å, 1 Na at 2.48 Å
O ×4 at 0.2500 0.3999 0.6768; neighbours 1 Si at 1.61 Å, 1 Al at 1.74 Å, 1 Na at 2.40 Å
Volume 216.1 Å³ per formula unit, formation energy -2.966 eV/atom

Na2Al2H4Si3O12
Space group P1 (No. 1), 46 atoms in the conventional cell
Cell: a = 7.892 Å, b = 8.371 Å, c = 8.966 Å, α = 107.17 °, β = 100.73 °, γ = 96.05 °
Na ×1 at 0.0053 0.7480 0.3000; neighbours 6 O at 2.26–2.64 Å
Na ×1 at 0.5998 0.1969 0.5880; neighbours 6 O at 2.31–2.71 Å
Na ×1 at 0.2406 0.9708 0.6894; neighbours 5 O at 2.29–3.04 Å
Na ×1 at 0.9854 0.3230 0.8049; neighbours 6 O at 2.25–2.67 Å
Al ×1 at 0.0420 0.1280 0.4136; neighbours 5 O at 1.74–2.06 Å
Al ×1 at 0.8492 0.4382 0.4189; neighbours 5 O at 1.72–2.02 Å
Al ×1 at 0.8400 0.8601 0.5756; neighbours 4 O at 1.70–1.84 Å
Al ×1 at 0.6065 0.5704 0.2372; neighbours 4 O at 1.76–2.09 Å
Si ×1 at 0.3186 0.9445 0.2186; neighbours 3 O at 1.59–1.66 Å, 1 Si at 2.33 Å
Si ×1 at 0.4141 0.4861 0.8412; neighbours 5 O at 1.68–1.82 Å
Si ×1 at 0.6451 0.1663 0.2103; neighbours 1 H at 1.45 Å, 3 O at 1.62–1.64 Å
Si ×1 at 0.7169 0.7225 0.9821; neighbours 4 O at 1.59–1.65 Å
Si ×1 at 0.4157 0.7558 0.3473; neighbours 1 H at 1.48 Å, 1 O at 1.69 Å, 1 Si at 2.33 Å
Si ×1 at 0.9409 0.0116 0.9119; neighbours 4 O at 1.58–1.69 Å
H ×1 at 0.6143 0.0740 0.0403; neighbours 1 Si at 1.45 Å
H ×1 at 0.2001 0.6422 0.8882; neighbours 1 O at 0.96 Å
H ×1 at 0.3249 0.3894 0.0331; neighbours 1 O at 0.97 Å
H ×1 at 0.8190 0.4922 0.6784; neighbours 1 O at 0.97 Å
H ×1 at 0.5660 0.8894 0.4468; neighbours 1 Si at 1.48 Å
H ×1 at 0.1072 0.2624 0.2067; neighbours 1 O at 1.05 Å
H ×1 at 0.2234 0.6297 0.4557; neighbours 1 O at 0.98 Å
H ×1 at 0.3752 0.8327 0.9790; neighbours 1 O at 0.98 Å
O ×1 at 0.7276 0.6932 0.1513; neighbours 1 Si at 1.60 Å, 1 Al at 1.76 Å, 1 Na at 2.26 Å
O ×1 at 0.0736 0.1758 0.0254; neighbours 1 Si at 1.58 Å, 1 Na at 2.65 Å
O ×1 at 0.4350 0.4364 0.0171; neighbours 1 H at 0.97 Å, 1 Si at 1.73 Å, 1 Al at 2.09 Å
O ×1 at 0.0562 0.4659 0.3644; neighbours 1 O at 1.46 Å, 1 Al at 1.80 Å, 1 Na at 2.64 Å
O ×1 at 0.8417 0.8917 0.9986; neighbours 2 Si at 1.59–1.66 Å
O ×1 at 0.1397 0.3153 0.3316; neighbours 1 H at 1.05 Å, 1 O at 1.46 Å, 1 Al at 2.06 Å
O ×1 at 0.4891 0.1009 0.2842; neighbours 2 Si at 1.62–1.66 Å, 1 Na at 2.55 Å
O ×1 at 0.9433 0.9752 0.4811; neighbours 2 Al at 1.70–1.74 Å, 2 Na at 2.27–2.72 Å
O ×1 at 0.8289 0.3950 0.5917; neighbours 1 H at 0.97 Å, 1 Al at 1.72 Å, 2 Na at 2.31–2.35 Å
O ×1 at 0.7851 0.0981 0.8218; neighbours 1 O at 1.49 Å, 1 Si at 1.69 Å, 2 Na at 2.39–2.71 Å
O ×1 at 0.8369 0.1850 0.3221; neighbours 1 Si at 1.62 Å, 2 Al at 1.85–2.02 Å
O ×1 at 0.1514 0.0014 0.2799; neighbours 1 Si at 1.59 Å, 1 Al at 1.77 Å, 1 Na at 2.38 Å
O ×1 at 0.2836 0.7449 0.4734; neighbours 1 H at 0.98 Å, 1 Si at 1.69 Å, 2 Na at 2.38–2.45 Å
O ×1 at 0.6534 0.3710 0.2477; neighbours 1 Si at 1.64 Å, 2 Al at 1.77–1.87 Å
O ×1 at 0.2794 0.8797 0.0217; neighbours 1 H at 0.98 Å, 1 Si at 1.64 Å
O ×1 at 0.1798 0.2197 0.6228; neighbours 1 O at 1.48 Å, 1 Al at 1.87 Å, 2 Na at 2.40–2.48 Å
O ×1 at 0.6780 0.9667 0.6728; neighbours 1 O at 1.49 Å, 1 Al at 1.84 Å, 1 Na at 2.37 Å
O ×1 at 0.5102 0.6927 0.8923; neighbours 2 Si at 1.64–1.70 Å
O ×1 at 0.9904 0.8822 0.7581; neighbours 1 Si at 1.62 Å, 1 Al at 1.78 Å, 1 Na at 2.29 Å
O ×1 at 0.7800 0.5580 0.8645; neighbours 1 O at 1.47 Å, 1 Si at 1.65 Å, 1 Na at 2.67 Å
O ×1 at 0.7931 0.6471 0.4392; neighbours 3 Al at 1.79–2.00 Å, 1 Na at 2.48 Å
O ×1 at 0.3580 0.3187 0.6666; neighbours 1 O at 1.48 Å, 1 Si at 1.71 Å, 2 Na at 2.38–3.04 Å
O ×1 at 0.6263 0.4238 0.8242; neighbours 1 O at 1.47 Å, 1 Si at 1.82 Å, 1 Na at 2.35 Å
O ×1 at 0.2092 0.5274 0.8305; neighbours 1 H at 0.96 Å, 1 Si at 1.68 Å, 1 Na at 2.25 Å
Volume 273.9 Å³ per formula unit, formation energy -1.974 eV/atom

Na2Al2H4Si3O12
Space group P1 (No. 1), 46 atoms in the conventional cell
Cell: a = 7.048 Å, b = 9.155 Å, c = 9.901 Å, α = 66.49 °, β = 87.43 °, γ = 88.84 °
Na ×1 at 0.8801 0.6812 0.2760; neighbours 4 O at 2.24–2.37 Å
Na ×1 at 0.5003 0.9047 0.8822; neighbours 5 O at 2.40–2.80 Å
Na ×1 at 0.2050 0.6868 0.5490; neighbours 7 O at 2.34–3.04 Å
Na ×1 at 0.9596 0.1750 0.1447; neighbours 5 O at 2.30–2.95 Å
Al ×1 at 0.0867 0.0732 0.5364; neighbours 2 H at 1.55–1.83 Å, 4 O at 1.76–2.21 Å
Al ×1 at 0.3388 0.3402 0.5480; neighbours 1 H at 1.66 Å, 3 O at 1.71–1.82 Å
Al ×1 at 0.6338 0.5451 0.0616; neighbours 4 O at 1.72–1.78 Å
Al ×1 at 0.0929 0.4009 0.8192; neighbours 4 O at 1.72–1.76 Å
Si ×1 at 0.7149 0.2104 0.8385; neighbours 4 O at 1.58–1.66 Å
Si ×1 at 0.4300 0.0055 0.3714; neighbours 1 H at 1.46 Å, 3 O at 1.59–1.70 Å
Si ×1 at 0.0016 0.9639 0.9507; neighbours 1 H at 1.47 Å, 3 O at 1.58–1.66 Å
Si ×1 at 0.4145 0.6645 0.2672; neighbours 4 O at 1.58–1.71 Å
Si ×1 at 0.4099 0.2426 0.0496; neighbours 4 O at 1.58–1.64 Å
Si ×1 at 0.9332 0.7257 0.8216; neighbours 4 O at 1.58–1.75 Å
H ×1 at 0.1100 0.0808 0.6881; neighbours 1 Al at 1.55 Å
H ×1 at 0.5771 0.0992 0.3984; neighbours 1 Si at 1.46 Å
H ×1 at 0.1647 0.0705 0.8896; neighbours 1 Si at 1.47 Å
H ×1 at 0.2296 0.2550 0.4539; neighbours 2 Al at 1.66–1.83 Å
H ×1 at 0.8201 0.4099 0.2673; neighbours 1 O at 0.96 Å
H ×1 at 0.7339 0.2035 0.5041; neighbours 1 O at 0.98 Å
H ×1 at 0.1435 0.8272 0.2140; neighbours 1 O at 1.01 Å
H ×1 at 0.7524 0.8327 0.5141; neighbours 1 O at 0.97 Å
O ×1 at 0.2607 0.9565 0.4929; neighbours 1 Si at 1.59 Å, 1 Al at 1.76 Å, 1 Na at 2.34 Å
O ×1 at 0.5762 0.7971 0.2743; neighbours 1 O at 1.46 Å, 1 Si at 1.71 Å, 1 Na at 2.37 Å
O ×1 at 0.3624 0.0900 0.2058; neighbours 2 Si at 1.60–1.64 Å, 1 Na at 2.95 Å
O ×1 at 0.5281 0.8228 0.4086; neighbours 1 O at 1.46 Å, 1 Si at 1.70 Å, 1 Na at 2.67 Å
O ×1 at 0.6485 0.3069 0.6669; neighbours 1 O at 1.50 Å, 1 Si at 1.66 Å
O ×1 at 0.4688 0.6701 0.1066; neighbours 1 Si at 1.60 Å, 1 Al at 1.78 Å, 1 Na at 2.40 Å
O ×1 at 0.9262 0.1362 0.3891; neighbours 1 O at 1.49 Å, 1 Al at 1.79 Å, 1 Na at 2.30 Å
O ×1 at 0.0667 0.6009 0.7909; neighbours 1 Si at 1.58 Å, 1 Al at 1.75 Å, 1 Na at 2.37 Å
O ×1 at 0.5280 0.1661 0.9474; neighbours 2 Si at 1.62–1.63 Å, 1 Na at 2.73 Å
O ×1 at 0.8670 0.3145 0.8722; neighbours 1 Si at 1.58 Å, 1 Al at 1.76 Å, 1 Na at 2.59 Å
O ×1 at 0.9125 0.8774 0.6464; neighbours 1 O at 1.46 Å, 1 Si at 1.75 Å, 1 Al at 2.08 Å, 1 Na at 3.04 Å
O ×1 at 0.5215 0.1949 0.6367; neighbours 1 O at 1.50 Å, 1 Al at 1.82 Å, 1 Na at 2.80 Å
O ×1 at 0.8240 0.5049 0.1774; neighbours 1 H at 0.96 Å, 1 Al at 1.74 Å, 1 Na at 2.24 Å
O ×1 at 0.9774 0.9288 0.1203; neighbours 1 Si at 1.58 Å, 2 Na at 2.27–2.36 Å
O ×1 at 0.8768 0.7932 0.5519; neighbours 1 H at 0.97 Å, 1 O at 1.46 Å, 1 Na at 2.50 Å
O ×1 at 0.0438 0.8078 0.9122; neighbours 2 Si at 1.61–1.64 Å
O ×1 at 0.7210 0.6767 0.8858; neighbours 1 Si at 1.60 Å, 1 Al at 1.77 Å, 1 Na at 2.57 Å
O ×1 at 0.2055 0.7315 0.2915; neighbours 1 H at 1.01 Å, 1 Si at 1.63 Å, 2 Na at 2.37–2.42 Å
O ×1 at 0.8041 0.0370 0.8615; neighbours 2 Si at 1.63–1.66 Å, 1 Na at 2.44 Å
O ×1 at 0.2096 0.3067 0.9828; neighbours 1 Si at 1.59 Å, 1 Al at 1.74 Å, 1 Na at 2.33 Å
O ×1 at 0.4435 0.5000 0.4020; neighbours 1 Si at 1.58 Å, 1 Al at 1.74 Å
O ×1 at 0.2017 0.4070 0.6583; neighbours 2 Al at 1.71 Å, 1 Na at 2.35 Å
O ×1 at 0.5381 0.3687 0.0751; neighbours 1 Si at 1.58 Å, 1 Al at 1.72 Å
O ×1 at 0.8552 0.2491 0.4541; neighbours 1 H at 0.98 Å, 1 O at 1.49 Å, 1 Al at 2.21 Å
Volume 292.6 Å³ per formula unit, formation energy -2.073 eV/atom